Relaxed crystal structures (computed, machine-learned potential, ±0.7 kcal/mol per atom)

MoWTeSeS2
Space group P3m1 (No. 156), 12 atoms in the conventional cell
Cell: a = 3.264 Å, c = 35.167 Å
Te ×1 at 0.3333 0.6667 0.3376
Te ×1 at 0.3333 0.6667 0.2294
Mo ×1 at 0.3333 0.6667 0.0950
Mo ×1 at 0.6667 0.3333 0.2835
W ×1 at 0.3333 0.6667 0.4727
W ×1 at 0.6667 0.3333 0.6517
Se ×1 at 0.3333 0.6667 0.6993
Se ×1 at 0.3333 0.6667 0.6040
S ×1 at 0.6667 0.3333 0.0516
S ×1 at 0.6667 0.3333 0.4291
S ×1 at 0.6667 0.3333 0.1385
S ×1 at 0.6667 0.3333 0.5163
Volume 162.3 Å³ per formula unit, formation energy -88 kcal/mol

---

MoWTeSe2S
Space group P3m1 (No. 156), 12 atoms in the conventional cell
Cell: a = 3.300 Å, c = 35.019 Å
Te ×1 at 0.3333 0.6667 0.7121
Te ×1 at 0.3333 0.6667 0.6041
Mo ×1 at 0.3333 0.6667 0.1014
Mo ×1 at 0.3333 0.6667 0.4638
W ×1 at 0.6667 0.3333 0.2796
W ×1 at 0.6667 0.3333 0.6582
Se ×1 at 0.3333 0.6667 0.3271
Se ×1 at 0.6667 0.3333 0.4164
Se ×1 at 0.6667 0.3333 0.5111
Se ×1 at 0.3333 0.6667 0.2321
S ×1 at 0.6667 0.3333 0.0581
S ×1 at 0.6667 0.3333 0.1448
Volume 165.2 Å³ per formula unit, formation energy -77 kcal/mol